# Relaxed crystal structures (computed, ±1.2 kcal/mol per atom)

Mg14CoZn
Space group Amm2 (No. 38), 32 atoms in the conventional cell
Cell: a = 9.916 Å, b = 6.290 Å, c = 10.705 Å
Mg ×2 at 0.5000 0.5000 0.8351; neighbours 12 Mg at 3.06–3.28 Å
Mg ×2 at 0.5000 0.0000 0.8347; neighbours 12 Mg at 3.07–3.25 Å
Mg ×4 at 0.0000 0.2485 0.6005; neighbours 2 Co at 2.88–3.33 Å, 2 Zn at 2.95–3.27 Å, 8 Mg at 2.97–3.16 Å
Mg ×4 at 0.5000 0.2481 0.5807; neighbours 12 Mg at 3.06–3.30 Å
Mg ×8 at 0.2232 0.2553 0.4097; neighbours 1 Co at 2.84 Å, 1 Zn at 2.86 Å, 10 Mg at 3.01–3.30 Å
Mg ×4 at 0.2506 0.5000 0.6652; neighbours 11 Mg at 3.03–3.15 Å, 1 Zn at 3.06 Å
Mg ×4 at 0.2441 0.0000 0.6678; neighbours 1 Co at 2.96 Å, 11 Mg at 2.97–3.20 Å
Zn ×2 at 0.0000 0.5000 0.8327; neighbours 10 Mg at 2.86–3.27 Å, 2 Co at 3.15 Å
Co ×2 at 0.0000 0.0000 0.8267; neighbours 10 Mg at 2.84–3.33 Å, 2 Zn at 3.15 Å
Volume 333.9 Å³ per formula unit, formation energy 20 kcal/mol

---

Mo3WTe4Se2S2
Space group P3m1 (No. 156), 12 atoms in the conventional cell
Cell: a = 3.353 Å, c = 36.210 Å
Te ×1 at 0.3333 0.6667 0.7117; neighbours 3 Mo at 2.69 Å
Te ×1 at 0.6667 0.3333 0.4112; neighbours 3 Mo at 2.69 Å
Te ×1 at 0.6667 0.3333 0.5143; neighbours 3 Mo at 2.69 Å
Te ×1 at 0.3333 0.6667 0.6087; neighbours 3 Mo at 2.69 Å
Mo ×1 at 0.3333 0.6667 0.1046; neighbours 6 S at 2.45 Å
Mo ×1 at 0.3333 0.6667 0.4627; neighbours 6 Te at 2.69 Å, 6 Mo at 3.35 Å
Mo ×1 at 0.6667 0.3333 0.6603; neighbours 6 Te at 2.69 Å, 6 Mo at 3.35 Å
W ×1 at 0.6667 0.3333 0.2753; neighbours 6 Se at 2.54 Å
Se ×1 at 0.3333 0.6667 0.3207; neighbours 3 W at 2.54 Å
Se ×1 at 0.3333 0.6667 0.2298; neighbours 3 W at 2.54 Å
S ×1 at 0.6667 0.3333 0.0631; neighbours 3 Mo at 2.45 Å
S ×1 at 0.6667 0.3333 0.1461; neighbours 3 Mo at 2.45 Å
Volume 352.5 Å³ per formula unit, formation energy -135 kcal/mol

---

RbK2ErCl6
Space group Fm-3m (No. 225), 40 atoms in the conventional cell
Cell: a = 11.211 Å
K ×8 at 0.7500 0.2500 0.2500; neighbours 12 Cl at 3.97 Å
Rb ×4 at 0.5000 0.0000 0.0000; neighbours 6 Cl at 3.02 Å
Er ×4 at 0.0000 0.0000 0.0000; neighbours 6 Cl at 2.59 Å
Cl ×24 at 0.2308 0.0000 0.0000; neighbours 1 Er at 2.59 Å, 1 Rb at 3.02 Å, 4 K at 3.97 Å
Volume 352.3 Å³ per formula unit, formation energy -540 kcal/mol
Same arrangement of atoms: Eu2YTaO6, Ba2HfUO6, Ba2UGeO6, Eu2FeHfO6

---

Ba3Bi2F12
Space group P1 (No. 1), 17 atoms in the conventional cell
Cell: a = 4.313 Å, b = 4.359 Å, c = 17.597 Å, α = 91.41 °, β = 95.15 °, γ = 119.44 °
Ba ×1 at 0.0854 0.9932 0.0067; neighbours 11 F at 2.62–3.49 Å
Ba ×1 at 0.8636 0.4008 0.2118; neighbours 8 F at 2.62–2.69 Å
Ba ×1 at 0.6428 0.8106 0.4161; neighbours 8 F at 2.59–2.73 Å
Bi ×1 at 0.4673 0.3128 0.6215; neighbours 6 F at 2.10–2.61 Å
Bi ×1 at 0.3927 0.7278 0.8231; neighbours 6 F at 2.07–2.51 Å
F ×1 at 0.7819 0.3473 0.0618; neighbours 4 Ba at 2.62–2.71 Å
F ×1 at 0.1682 0.0462 0.1607; neighbours 4 Ba at 2.66–2.69 Å
F ×1 at 0.5593 0.7553 0.2639; neighbours 4 Ba at 2.66–2.68 Å
F ×1 at 0.0400 0.4754 0.6290; neighbours 2 Bi at 2.20–2.29 Å
F ×1 at 0.9473 0.4551 0.3660; neighbours 4 Ba at 2.65–2.69 Å
F ×1 at 0.3393 0.1624 0.4738; neighbours 1 Bi at 2.61 Å, 3 Ba at 2.69–2.73 Å
F ×1 at 0.6750 0.7855 0.5631; neighbours 1 Bi at 2.14 Å, 1 Ba at 2.59 Å
F ×1 at 0.9542 0.8640 0.8525; neighbours 2 Bi at 2.20–2.34 Å, 1 Ba at 2.71 Å
F ×1 at 0.6876 0.7350 0.7062; neighbours 2 Bi at 2.10–2.51 Å
F ×1 at 0.4388 0.1310 0.7487; neighbours 2 Bi at 2.16–2.39 Å
F ×1 at 0.6476 0.1983 0.8919; neighbours 1 Bi at 2.07 Å, 3 Ba at 3.08–3.49 Å
F ×1 at 0.3790 0.6192 0.9532; neighbours 1 Bi at 2.35 Å, 3 Ba at 2.62–2.71 Å
Volume 286.0 Å³ per formula unit, formation energy -1300 kcal/mol